# Reaction energies between solids at 0 K (computed, from a machine-learned potential)

Cs2Te + SrO → Cs2O + SrTe
Formation energies (kJ/mol): Cs2Te −354.57; SrO −593.17; Cs2O −339.24; SrTe −390.10.
ΔE = 1×(−339.24) + 1×(−390.10) − 1×(−354.57) − 1×(−593.17) ≈ 218 ± 14 kJ/mol

2 NaF + K2O → Na2O + 2 KF
Formation energies (kJ/mol): NaF −576.30; K2O −350.09; Na2O −413.97; KF −568.08.
ΔE = 1×(−413.97) + 2×(−568.08) − 2×(−576.30) − 1×(−350.09) ≈ −47 ± 11 kJ/mol

3 BaF2 + Y2S3 → 3 BaS + 2 YF3
Formation energies (kJ/mol): BaF2 −1213.9; Y2S3 −1175.5; BaS −473.4; YF3 −1734.3.
ΔE = 3×(−473.4) + 2×(−1734.3) − 3×(−1213.9) − 1×(−1175.5) ≈ −72 ± 30 kJ/mol

2 LiF + Cs2Te → Li2Te + 2 CsF
Formation energies (kJ/mol): LiF −619.8; Cs2Te −354.6; Li2Te −347.7; CsF −555.3.
ΔE = 1×(−347.7) + 2×(−555.3) − 2×(−619.8) − 1×(−354.6) ≈ 136 ± 20 kJ/mol

Sr3N2 + 2 LaBr3 → 3 SrBr2 + 2 LaN
Formation energies (kJ/mol): Sr3N2 −286.0; LaBr3 −885.0; SrBr2 −710.1; LaN −272.2.
ΔE = 3×(−710.1) + 2×(−272.2) − 1×(−286.0) − 2×(−885.0) ≈ −619 ± 40 kJ/mol

AlI3 + LaCl3 → AlCl3 + LaI3
Formation energies (kJ/mol): AlI3 −302.86; LaCl3 −1075.61; AlCl3 −710.69; LaI3 −673.29.
ΔE = 1×(−710.69) + 1×(−673.29) − 1×(−302.86) − 1×(−1075.61) ≈ −6 ± 6 kJ/mol

3 CdI2 + 2 AlF3 → 3 CdF2 + 2 AlI3
Formation energies (kJ/mol): CdI2 −205.5; AlF3 −1515.1; CdF2 −705.4; AlI3 −302.9.
ΔE = 3×(−705.4) + 2×(−302.9) − 3×(−205.5) − 2×(−1515.1) ≈ 925 ± 12 kJ/mol

3 LiF + LaCl3 → 3 LiCl + LaF3
Formation energies (kJ/mol): LiF −619.8; LaCl3 −1075.6; LiCl −410.0; LaF3 −1724.6.
ΔE = 3×(−410.0) + 1×(−1724.6) − 3×(−619.8) − 1×(−1075.6) ≈ −20 ± 7 kJ/mol

Zr3N4 + 3 HfI4 → 3 ZrI4 + Hf3N4
Formation energies (kJ/mol): Zr3N4 −1137; HfI4 −496; ZrI4 −498; Hf3N4 −1191.
ΔE = 3×(−498) + 1×(−1191) − 1×(−1137) − 3×(−496) = −60 ± 70 kJ/mol

3 SrS + Al2Te3 → 3 SrTe + Al2S3
Formation energies (kJ/mol): SrS −479.6; Al2Te3 −272.8; SrTe −390.1; Al2S3 −638.2.
ΔE = 3×(−390.1) + 1×(−638.2) − 3×(−479.6) − 1×(−272.8) ≈ −97 ± 30 kJ/mol